# Relaxed crystal structures (computed, ±3 kJ/mol per atom)

Na2VF5
Space group P2_1/c (No. 14), 32 atoms in the conventional cell
Cell: a = 7.400 Å, b = 5.268 Å, c = 10.900 Å, β = 108.12 °
Na ×4; neighbours 7 F at 2.23–2.62 Å
Na ×4; neighbours 7 F at 2.23–2.76 Å
V ×2; neighbours 6 F at 1.90–2.00 Å
V ×2; neighbours 6 F at 1.89–2.00 Å
F ×4; neighbours 1 V at 1.90 Å, 3 Na at 2.24–2.76 Å
F ×4; neighbours 1 V at 1.90 Å, 3 Na at 2.26–2.48 Å
F ×4; neighbours 2 V at 2.00 Å, 2 Na at 2.38–2.44 Å
F ×4; neighbours 1 V at 1.92 Å, 3 Na at 2.23–2.62 Å
F ×4; neighbours 1 V at 1.89 Å, 3 Na at 2.23–2.59 Å
Volume 101.0 Å³ per formula unit, formation energy -2427 kJ/mol

---

RbInBr3
Space group Fm-3m (No. 225), 40 atoms in the conventional cell
Cell: a = 11.334 Å
Rb ×8; neighbours 12 Br at 4.01 Å
In ×4; neighbours 6 Br at 3.01 Å
In ×4; neighbours 6 Br at 2.65 Å
Br ×24; neighbours 2 In at 2.65–3.01 Å, 4 Rb at 4.01 Å
Volume 182.0 Å³ per formula unit, formation energy -639 kJ/mol
Same arrangement of atoms: RbInH3, CsTlBr3, RbInI3, RbTlI3

* * *

# Relaxed crystal structures (±5 kJ/mol per atom)

MnCuAl2
Space group P4/mmm (No. 123), 4 atoms in the conventional cell
Cell: a = 2.808 Å, c = 6.702 Å
Mn ×1 at 0.0000 0.0000 0.5000; neighbours 8 Al at 2.61 Å, 4 Mn at 2.81 Å, 2 Cu at 3.35 Å
Al ×2 at 0.5000 0.5000 0.7528; neighbours 4 Cu at 2.59 Å, 4 Mn at 2.61 Å, 4 Al at 2.81 Å
Cu ×1 at 0.0000 0.0000 0.0000; neighbours 8 Al at 2.59 Å, 4 Cu at 2.81 Å, 2 Mn at 3.35 Å
Volume 52.8 Å³ per formula unit, formation energy −92 kJ/mol

Eu2Si2O7
Space group Pnma (No. 62), 44 atoms in the conventional cell
Cell: a = 13.873 Å, b = 8.305 Å, c = 5.048 Å
Eu ×8 at 0.8745 0.5077 0.3372; neighbours 7 O at 2.27–2.54 Å
Si ×4 at 0.4616 0.2500 0.6241; neighbours 4 O at 1.61–1.67 Å
Si ×4 at 0.6793 0.2500 0.3750; neighbours 4 O at 1.60–1.66 Å
O ×4 at 0.4011 0.2500 0.3516; neighbours 1 Si at 1.61 Å, 2 Eu at 2.37 Å
O ×8 at 0.4537 0.4157 0.7893; neighbours 1 Si at 1.61 Å, 2 Eu at 2.31–2.48 Å
O ×4 at 0.5796 0.2500 0.5573; neighbours 2 Si at 1.66 Å, 2 Eu at 2.54 Å
O ×8 at 0.7692 0.5886 0.9813; neighbours 1 Si at 1.61 Å, 2 Eu at 2.27–2.41 Å
O ×4 at 0.8459 0.7500 0.5651; neighbours 1 Si at 1.60 Å, 2 Eu at 2.35 Å
Volume 145.4 Å³ per formula unit, formation energy −3616 kJ/mol

CdAl2Te4
Space group I-4 (No. 82), 14 atoms in the conventional cell
Cell: a = 6.137 Å, c = 11.690 Å
Al ×2 at 0.0000 0.5000 0.7500; neighbours 4 Te at 2.62 Å
Al ×2 at 0.0000 0.0000 0.5000; neighbours 4 Te at 2.61 Å
Cd ×2 at 0.5000 0.5000 0.5000; neighbours 4 Te at 2.81 Å
Te ×8 at 0.2753 0.7474 0.8616; neighbours 2 Al at 2.61 Å, 1 Cd at 2.81 Å
Volume 220.2 Å³ per formula unit, formation energy −398 kJ/mol

K3BS3O12
Space group Ibca (No. 73), 152 atoms in the conventional cell
Cell: a = 6.973 Å, b = 14.184 Å, c = 22.344 Å
K ×16 at 0.1411 0.1156 0.6794; neighbours 10 O at 2.73–3.53 Å
K ×8 at 0.7500 0.5569 0.5000; neighbours 10 O at 2.68–3.53 Å
B ×8 at 0.5000 0.7500 0.4167; neighbours 4 O at 1.43–1.49 Å
S ×16 at 0.1481 0.1206 0.8426; neighbours 4 O at 1.45–1.59 Å
S ×8 at 0.7500 0.8137 0.5000; neighbours 4 O at 1.43–1.52 Å
O ×16 at 0.5153 0.8363 0.3836; neighbours 1 B at 1.43 Å, 1 S at 1.59 Å, 2 K at 2.86–3.53 Å
O ×16 at 0.0404 0.0764 0.7949; neighbours 1 S at 1.45 Å, 3 K at 2.73–2.90 Å
O ×16 at 0.0968 0.1319 0.5252; neighbours 1 S at 1.43 Å, 3 K at 2.70–3.47 Å
O ×16 at 0.6754 0.7429 0.4544; neighbours 1 B at 1.49 Å, 1 S at 1.52 Å, 1 K at 2.88 Å
O ×16 at 0.2485 0.0529 0.8799; neighbours 1 S at 1.45 Å, 3 K at 2.68–3.17 Å
O ×16 at 0.7697 0.6973 0.3231; neighbours 1 S at 1.45 Å, 3 K at 2.73–3.53 Å
Volume 276.2 Å³ per formula unit, formation energy −3702 kJ/mol

CsMnP
Space group P4/nmm (No. 129), 6 atoms in the conventional cell, origin choice 2
Cell: a = 4.302 Å, c = 8.670 Å
Cs ×2 at 0.2500 0.2500 0.6495; neighbours 6 P at 3.48–4.38 Å, 4 Mn at 3.72 Å, 12 Cs at 4.00–6.08 Å
Mn ×2 at 0.7500 0.2500 0.0000; neighbours 4 P at 2.54 Å, 4 Mn at 3.04 Å, 4 Cs at 3.72 Å
P ×2 at 0.2500 0.2500 0.1551; neighbours 4 Mn at 2.54 Å, 6 Cs at 3.48–4.38 Å
Volume 80.2 Å³ per formula unit, formation energy −174 kJ/mol

TmAlGa
Space group P-6m2 (No. 187), 3 atoms in the conventional cell
Cell: a = 4.409 Å, c = 3.442 Å
Tm ×1 at 0.6667 0.3333 0.5000; neighbours 6 Ga at 3.07 Å, 6 Al at 3.07 Å, 8 Tm at 3.44–4.41 Å
Al ×1 at 0.0000 0.0000 0.0000; neighbours 3 Ga at 2.55 Å, 6 Tm at 3.07 Å
Ga ×1 at 0.3333 0.6667 0.0000; neighbours 3 Al at 2.55 Å, 6 Tm at 3.07 Å
Volume 57.9 Å³ per formula unit, formation energy −181 kJ/mol